## Crystal structures (computed, machine-learned potential, ±0.03 eV per atom)

### K6MgSb2S8
Space group P1 (No. 1), 17 atoms in the conventional cell
Cell: a = 8.204 Å, b = 8.288 Å, c = 8.711 Å, α = 85.77 °, β = 64.45 °, γ = 73.40 °
K ×1 at 0.6901 0.9753 0.7394; neighbours 6 S at 3.04–3.91 Å
K ×1 at 0.5409 0.5245 0.2901; neighbours 6 S at 3.14–3.83 Å
K ×1 at 0.0345 0.5834 0.2865; neighbours 6 S at 3.15–3.49 Å
K ×1 at 0.2596 0.9984 0.6391; neighbours 5 S at 3.10–3.17 Å
K ×1 at 0.2151 0.4670 0.7928; neighbours 7 S at 3.14–3.68 Å
K ×1 at 0.6814 0.0604 0.1496; neighbours 5 S at 3.04–3.58 Å
Mg ×1 at 0.8668 0.1940 0.4191; neighbours 4 S at 2.35–2.56 Å
Sb ×1 at 0.6862 0.5094 0.7926; neighbours 4 S at 2.32–2.35 Å
Sb ×1 at 0.2255 0.9815 0.0833; neighbours 3 S at 2.37–2.44 Å
S ×1 at 0.5490 0.2061 0.5078; neighbours 1 Mg at 2.35 Å, 5 K at 3.04–3.14 Å
S ×1 at 0.5927 0.6754 0.6005; neighbours 1 Sb at 2.33 Å, 5 K at 3.15–3.68 Å
S ×1 at 0.0044 0.2615 0.1221; neighbours 1 Mg at 2.43 Å, 1 Sb at 2.44 Å, 4 K at 3.24–3.50 Å
S ×1 at 0.7688 0.6678 0.9421; neighbours 1 Sb at 2.32 Å, 4 K at 3.07–3.58 Å
S ×1 at 0.1136 0.9102 0.3814; neighbours 1 Sb at 2.44 Å, 1 Mg at 2.56 Å, 4 K at 3.17–3.83 Å
S ×1 at 0.9659 0.3152 0.6077; neighbours 1 Sb at 2.35 Å, 1 Mg at 2.50 Å, 4 K at 3.10–3.91 Å
S ×1 at 0.0818 0.8284 0.9858; neighbours 1 Sb at 2.37 Å, 4 K at 3.05–3.21 Å
S ×1 at 0.4820 0.3668 0.9849; neighbours 1 Sb at 2.33 Å, 5 K at 3.19–3.57 Å
Volume 511.3 Å³ per formula unit, formation energy −18.59 eV per formula unit

### Sr2Bi3V3O14
Space group P-1 (No. 2), 44 atoms in the conventional cell
Cell: a = 7.050 Å, b = 7.117 Å, c = 14.281 Å, α = 96.69 °, β = 100.76 °, γ = 110.79 °
Sr ×2 at 0.1372 0.7217 0.9333; neighbours 9 O at 2.51–3.27 Å
Sr ×2 at 0.0842 0.7608 0.4427; neighbours 8 O at 2.50–2.76 Å
V ×2 at 0.6391 0.7150 0.9232; neighbours 4 O at 1.66–1.79 Å
V ×2 at 0.6080 0.7707 0.4280; neighbours 4 O at 1.69–1.74 Å
V ×2 at 0.8333 0.2517 0.8016; neighbours 4 O at 1.68–1.79 Å
Bi ×2 at 0.3723 0.7836 0.7014; neighbours 5 O at 2.14–2.42 Å
Bi ×2 at 0.8526 0.7066 0.6710; neighbours 7 O at 2.12–2.92 Å
Bi ×2 at 0.6749 0.7769 0.1657; neighbours 7 O at 2.16–2.91 Å
O ×2 at 0.8247 0.8292 0.8686; neighbours 1 V at 1.66 Å, 1 Sr at 2.63 Å, 1 Bi at 2.92 Å
O ×2 at 0.6770 0.6534 0.3385; neighbours 1 V at 1.69 Å, 1 Bi at 2.71 Å, 1 Sr at 2.76 Å
O ×2 at 0.8278 0.1088 0.2322; neighbours 3 Bi at 2.14–2.24 Å, 1 Sr at 2.79 Å
O ×2 at 0.3504 0.5149 0.0601; neighbours 1 V at 1.71 Å, 1 Bi at 2.45 Å, 2 Sr at 2.98–3.27 Å
O ×2 at 0.4326 0.8813 0.1956; neighbours 1 V at 1.79 Å, 2 Bi at 2.18–2.42 Å
O ×2 at 0.8183 0.8422 0.5293; neighbours 1 V at 1.74 Å, 1 Bi at 2.35 Å, 2 Sr at 2.62 Å
O ×2 at 0.6061 0.3456 0.1522; neighbours 1 V at 1.73 Å, 2 Bi at 2.38–2.91 Å, 1 Sr at 2.51 Å
O ×2 at 0.9355 0.3793 0.3933; neighbours 2 Bi at 2.12–2.15 Å, 2 Sr at 2.50–2.66 Å
O ×2 at 0.6056 0.0038 0.4074; neighbours 1 V at 1.72 Å, 1 Bi at 2.28 Å, 1 Sr at 2.64 Å
O ×2 at 0.0033 0.6911 0.0876; neighbours 1 V at 1.68 Å, 2 Sr at 2.56–2.71 Å
O ×2 at 0.6658 0.8877 0.0313; neighbours 1 V at 1.79 Å, 1 Bi at 2.16 Å, 1 Sr at 2.57 Å
O ×2 at 0.3702 0.6167 0.4425; neighbours 1 V at 1.71 Å, 1 Bi at 2.45 Å, 1 Sr at 2.57 Å
O ×2 at 0.1006 0.8886 0.2804; neighbours 1 V at 1.69 Å, 1 Sr at 2.59 Å, 2 Bi at 2.77–2.91 Å
O ×2 at 0.1218 0.5162 0.2307; neighbours 1 V at 1.70 Å, 1 Bi at 2.27 Å, 1 Sr at 2.64 Å
Volume 322.4 Å³ per formula unit, formation energy −50.63 eV per formula unit

## Crystal structure (±0.05 eV per atom)

CaNi2Ge2
Space group I4/mmm (No. 139), 10 atoms in the conventional cell
Cell: a = 4.052 Å, c = 9.985 Å
Ca ×2 at 0.0000 0.0000 0.0000; neighbours 10 Ge at 3.14–3.70 Å, 8 Ni at 3.21 Å, 4 Ca at 4.05 Å
Ni ×4 at 0.0000 0.5000 0.2500; neighbours 4 Ge at 2.36 Å, 4 Ni at 2.86 Å, 4 Ca at 3.21 Å
Ge ×4 at 0.0000 0.0000 0.3703; neighbours 4 Ni at 2.36 Å, 1 Ge at 2.59 Å, 5 Ca at 3.14–3.70 Å
Volume 82.0 Å³ per formula unit, formation energy -2.80 eV per formula unit